# Relaxed crystal structures (calculated, from a machine-learned potential, ±5 kJ/mol per atom)

### CaLa2Cr2Ti2O12
Space group P1 (No. 1), 19 atoms in the conventional cell
Cell: a = 5.387 Å, b = 5.403 Å, c = 7.558 Å, α = 90.05 °, β = 90.13 °, γ = 91.67 °
Ca ×1 at 0.5000 0.5070 0.2462; neighbours 12 O at 2.47–3.04 Å
La ×1 at 0.9973 0.0106 0.2452; neighbours 12 O at 2.43–2.97 Å
La ×1 at 0.5097 0.4978 0.7488; neighbours 12 O at 2.54–3.06 Å
Ti ×1 at 0.4985 0.0011 0.9887; neighbours 6 O at 1.85–2.04 Å
Ti ×1 at 0.0098 0.5126 0.4989; neighbours 6 O at 1.85–2.03 Å
Cr ×1 at 0.5112 0.0101 0.5016; neighbours 6 O at 1.79–1.96 Å
Cr ×1 at 0.0013 0.5029 0.9923; neighbours 6 O at 1.79–1.97 Å
O ×1 at 0.0357 0.5337 0.7572; neighbours 1 Cr at 1.79 Å, 1 Ti at 1.96 Å, 2 La at 2.57–2.84 Å
O ×1 at 0.2367 0.7540 0.0486; neighbours 1 Cr at 1.88 Å, 1 Ti at 1.97 Å, 2 La at 2.43–3.06 Å, 1 Ca at 2.48 Å
O ×1 at 0.2378 0.7698 0.4581; neighbours 1 Ti at 1.85 Å, 1 Cr at 1.96 Å, 2 La at 2.46–3.04 Å, 1 Ca at 2.59 Å
O ×1 at 0.2689 0.2716 0.0135; neighbours 1 Cr at 1.94 Å, 1 Ti at 1.95 Å, 1 Ca at 2.48 Å, 2 La at 2.66 Å
O ×1 at 0.2806 0.2836 0.4897; neighbours 1 Ti at 1.94 Å, 1 Cr at 1.96 Å, 1 Ca at 2.48 Å, 2 La at 2.57–2.79 Å
O ×1 at 0.4576 0.9630 0.7471; neighbours 1 Ti at 1.85 Å, 1 Cr at 1.89 Å, 2 La at 2.54–2.89 Å
O ×1 at 0.5380 0.0381 0.2558; neighbours 1 Cr at 1.87 Å, 1 Ti at 2.04 Å, 2 La at 2.48–2.91 Å, 2 Ca at 2.55–2.87 Å
O ×1 at 0.7230 0.7217 0.4924; neighbours 1 Ti at 1.94 Å, 1 Cr at 1.96 Å, 1 Ca at 2.48 Å, 2 La at 2.54–2.83 Å
O ×1 at 0.7269 0.7304 0.0091; neighbours 1 Ti at 1.94 Å, 1 Cr at 1.95 Å, 1 Ca at 2.47 Å, 2 La at 2.59–2.73 Å
O ×1 at 0.7633 0.2272 0.5371; neighbours 1 Cr at 1.79 Å, 1 Ti at 2.03 Å, 2 La at 2.59–2.81 Å, 1 Ca at 3.04 Å
O ×1 at 0.7596 0.2450 0.9701; neighbours 1 Cr at 1.89 Å, 1 Ti at 1.90 Å, 2 La at 2.56–2.77 Å, 1 Ca at 2.90 Å
O ×1 at 0.9540 0.4608 0.2493; neighbours 1 Ti at 1.93 Å, 1 Cr at 1.97 Å, 2 La at 2.45–2.97 Å, 2 Ca at 2.47–2.95 Å
Volume 219.9 Å³ per formula unit, formation energy −5614 kJ/mol

### CaLaCrTiO6
Space group Pc (No. 7), 20 atoms in the conventional cell
Cell: a = 5.428 Å, b = 5.455 Å, c = 9.406 Å, β = 125.26 °
Ca ×2 at 0.2570 0.2866 0.7496; neighbours 10 O at 2.37–3.08 Å
La ×2 at 0.7454 0.7770 0.7505; neighbours 12 O at 2.41–3.16 Å
Ti ×2 at 0.5008 0.7491 0.0009; neighbours 6 O at 1.94 Å
Cr ×2 at 0.9993 0.7507 0.4997; neighbours 6 O at 1.97 Å
O ×2 at 0.1876 0.2656 0.2517; neighbours 1 Ti at 1.95 Å, 1 Cr at 1.97 Å, 2 La at 2.41–3.04 Å, 2 Ca at 2.47–3.04 Å
O ×2 at 0.7450 0.5318 0.9664; neighbours 1 Ti at 1.94 Å, 1 Cr at 1.97 Å, 2 La at 2.43–3.16 Å, 2 Ca at 2.59–2.69 Å
O ×2 at 0.3162 0.5297 0.5341; neighbours 1 Ti at 1.94 Å, 1 Cr at 1.97 Å, 2 La at 2.43–3.16 Å, 2 Ca at 2.59–2.70 Å
O ×2 at 0.6728 0.0332 0.9610; neighbours 1 Ti at 1.95 Å, 1 Cr at 1.98 Å, 1 Ca at 2.40 Å, 2 La at 2.63–2.72 Å
O ×2 at 0.2542 0.0377 0.5382; neighbours 1 Ti at 1.95 Å, 1 Cr at 1.98 Å, 1 Ca at 2.40 Å, 2 La at 2.64–2.71 Å
O ×2 at 0.8216 0.7614 0.2481; neighbours 1 Ti at 1.94 Å, 1 Cr at 1.97 Å, 2 Ca at 2.37–3.08 Å, 2 La at 2.55–2.97 Å
Volume 113.7 Å³ per formula unit, formation energy −3199 kJ/mol

### CaLa9Cr5Ti5O30
Space group P1 (No. 1), 50 atoms in the conventional cell
Cell: a = 5.458 Å, b = 9.580 Å, c = 12.244 Å, α = 75.88 °, β = 78.87 °, γ = 74.33 °
Ca ×1 at 0.1943 0.1553 0.4500; neighbours 10 O at 2.34–3.13 Å
La ×1 at 0.8020 0.3530 0.0470; neighbours 12 O at 2.40–3.19 Å
La ×1 at 0.3947 0.5447 0.6524; neighbours 12 O at 2.41–3.22 Å
La ×1 at 0.4009 0.0506 0.1473; neighbours 12 O at 2.40–3.18 Å
La ×1 at 0.0024 0.7484 0.2476; neighbours 12 O at 2.39–3.24 Å
La ×1 at 0.9979 0.2516 0.7511; neighbours 12 O at 2.41–3.26 Å
La ×1 at 0.5965 0.9513 0.8529; neighbours 12 O at 2.41–3.26 Å
La ×1 at 0.6007 0.4512 0.3493; neighbours 12 O at 2.39–3.19 Å
La ×1 at 0.1974 0.6513 0.9495; neighbours 12 O at 2.41–3.16 Å
La ×1 at 0.8015 0.8431 0.5502; neighbours 12 O at 2.38–3.21 Å
Ti ×1 at 0.6036 0.1985 0.5982; neighbours 6 O at 1.94–2.05 Å
Ti ×1 at 0.2009 0.3982 0.2021; neighbours 6 O at 1.95–2.03 Å
Ti ×1 at 0.7965 0.1001 0.3023; neighbours 6 O at 1.90–2.00 Å
Ti ×1 at 0.3998 0.8010 0.3996; neighbours 6 O at 1.96–2.03 Å
Ti ×1 at 0.1979 0.9024 0.6980; neighbours 6 O at 1.92–2.05 Å
Cr ×1 at 0.9982 0.0015 0.0007; neighbours 6 O at 1.95–1.98 Å
Cr ×1 at 0.7949 0.6004 0.8008; neighbours 6 O at 1.97–1.99 Å
Cr ×1 at 0.3991 0.3006 0.9011; neighbours 6 O at 1.96–1.99 Å
Cr ×1 at 0.0009 0.4965 0.4996; neighbours 6 O at 1.95–2.00 Å
Cr ×1 at 0.5987 0.7023 0.0994; neighbours 6 O at 1.96–1.98 Å
O ×1 at 0.4776 0.0187 0.6405; neighbours 2 Ti at 1.94–2.05 Å, 3 La at 2.39–3.26 Å, 1 Ca at 2.89 Å
O ×1 at 0.0492 0.2200 0.2338; neighbours 2 Ti at 1.97–2.02 Å, 3 La at 2.41–3.19 Å, 1 Ca at 2.79 Å
O ×1 at 0.9601 0.0683 0.6232; neighbours 2 Ti at 1.92–2.04 Å, 1 Ca at 2.34 Å, 3 La at 2.69–3.26 Å
O ×1 at 0.9045 0.0102 0.1641; neighbours 1 Cr at 1.98 Å, 1 Ti at 2.00 Å, 4 La at 2.42–3.19 Å
O ×1 at 0.7060 0.1880 0.4326; neighbours 2 Ti at 1.90–2.02 Å, 2 La at 2.43–3.21 Å, 2 Ca at 2.64–2.86 Å
O ×1 at 0.6503 0.4238 0.8370; neighbours 2 Cr at 1.97 Å, 4 La at 2.41–3.16 Å
O ×1 at 0.5468 0.2608 0.2222; neighbours 2 Ti at 1.96–2.01 Å, 3 La at 2.43–2.77 Å
O ×1 at 0.6614 0.1389 0.9765; neighbours 2 Cr at 1.98 Å, 4 La at 2.40–3.13 Å
O ×1 at 0.5067 0.2136 0.7657; neighbours 1 Cr at 1.96 Å, 1 Ti at 2.05 Å, 4 La at 2.43–3.08 Å
O ×1 at 0.2920 0.3893 0.0377; neighbours 1 Cr at 1.98 Å, 1 Ti at 1.99 Å, 4 La at 2.43–3.13 Å
O ×1 at 0.2541 0.6183 0.4375; neighbours 1 Cr at 1.97 Å, 1 Ti at 2.03 Å, 4 La at 2.39–3.15 Å
O ×1 at 0.1334 0.4640 0.8280; neighbours 2 Cr at 1.99 Å, 4 La at 2.42–3.06 Å
O ×1 at 0.2558 0.3383 0.5777; neighbours 1 Cr at 1.95 Å, 1 Ti at 2.03 Å, 3 La at 2.41–3.18 Å, 1 Ca at 2.74 Å
O ×1 at 0.1481 0.1766 0.9669; neighbours 2 Cr at 1.98 Å, 4 La at 2.40–3.15 Å
O ×1 at 0.1084 0.4085 0.3628; neighbours 1 Ti at 1.95 Å, 1 Cr at 1.98 Å, 1 Ca at 2.36 Å, 3 La at 2.72–3.16 Å
O ×1 at 0.8881 0.5867 0.6375; neighbours 2 Cr at 1.99 Å, 4 La at 2.38–3.11 Å
O ×1 at 0.8518 0.8254 0.0347; neighbours 2 Cr at 1.98 Å, 4 La at 2.41–3.14 Å
O ×1 at 0.7449 0.6606 0.4221; neighbours 1 Cr at 1.98 Å, 1 Ti at 2.02 Å, 4 La at 2.42–3.22 Å
O ×1 at 0.8584 0.5411 0.1741; neighbours 1 Cr at 1.96 Å, 1 Ti at 2.03 Å, 4 La at 2.43–3.13 Å
O ×1 at 0.7422 0.3782 0.5616; neighbours 1 Cr at 1.97 Å, 1 Ti at 1.98 Å, 3 La at 2.41–2.79 Å, 1 Ca at 3.13 Å
O ×1 at 0.7037 0.6132 0.9628; neighbours 2 Cr at 1.97 Å, 4 La at 2.41–3.13 Å
O ×1 at 0.4966 0.7888 0.2362; neighbours 1 Cr at 1.97 Å, 1 Ti at 1.99 Å, 4 La at 2.43–3.13 Å
O ×1 at 0.3360 0.8663 0.0265; neighbours 2 Cr at 1.98 Å, 4 La at 2.41–3.10 Å
O ×1 at 0.4579 0.7336 0.7742; neighbours 1 Cr at 1.97 Å, 1 Ti at 2.01 Å, 4 La at 2.42–3.13 Å
O ×1 at 0.3497 0.5794 0.1619; neighbours 1 Cr at 1.96 Å, 1 Ti at 2.03 Å, 4 La at 2.39–3.17 Å
O ×1 at 0.3131 0.8052 0.5620; neighbours 2 Ti at 1.96–2.02 Å, 3 La at 2.43–2.76 Å
O ×1 at 0.0881 0.9908 0.8402; neighbours 1 Cr at 1.95 Å, 1 Ti at 2.04 Å, 4 La at 2.43–3.14 Å
O ×1 at 0.0545 0.9326 0.3726; neighbours 2 Ti at 1.97–2.00 Å, 3 La at 2.44–3.18 Å, 1 Ca at 2.86 Å
O ×1 at 0.9401 0.7757 0.7655; neighbours 1 Cr at 1.97 Å, 1 Ti at 2.03 Å, 4 La at 2.43–3.19 Å
O ×1 at 0.5416 0.9832 0.3628; neighbours 2 Ti at 1.94–2.02 Å, 1 Ca at 2.42 Å, 3 La at 2.77–3.24 Å
Volume 592.2 Å³ per formula unit, formation energy −16111 kJ/mol

### Ca2La8Cr5Ti5O30
Space group R-3 (No. 148), 150 atoms in the conventional cell
Cell: a = 5.528 Å, c = 66.263 Å
Ca ×6 at 0.3333 0.6667 0.2189; neighbours 9 O at 2.38–2.89 Å
La ×6 at 0.0000 0.0000 0.1494; neighbours 12 O at 2.44–3.09 Å
La ×6 at 0.6667 0.3333 0.0824; neighbours 12 O at 2.42–3.11 Å
La ×6 at 0.3333 0.6667 0.0166; neighbours 12 O at 2.41–3.12 Å
La ×6 at 0.0000 0.0000 0.0495; neighbours 12 O at 2.42–3.11 Å
Ti ×6 at 0.6667 0.3333 0.2331; neighbours 6 O at 1.95–1.98 Å
Ti ×3 at 0.3333 0.6667 0.1667; neighbours 6 O at 1.97 Å
Ti ×6 at 0.0000 0.0000 0.2005; neighbours 6 O at 1.98 Å
Cr ×6 at 0.6667 0.3333 0.0332; neighbours 6 O at 1.96 Å
Cr ×6 at 0.3333 0.6667 0.0666; neighbours 6 O at 1.97 Å
Cr ×3 at 0.0000 0.0000 0.0000; neighbours 6 O at 1.98 Å
O ×18 at 0.9010 0.2380 0.2167; neighbours 2 Ti at 1.95–1.98 Å, 1 Ca at 2.38 Å, 2 La at 2.72–2.81 Å
O ×18 at 0.2238 0.3307 0.1831; neighbours 2 Ti at 1.97–1.99 Å, 3 La at 2.44–3.09 Å, 1 Ca at 2.89 Å
O ×18 at 0.2281 0.8971 0.0830; neighbours 1 Cr at 1.97 Å, 1 Ti at 1.98 Å, 3 La at 2.42–3.11 Å, 1 Ca at 2.65 Å
O ×18 at 0.5637 0.0019 0.0500; neighbours 2 Cr at 1.97 Å, 4 La at 2.42–3.11 Å
O ×18 at 0.8969 0.2314 0.0166; neighbours 2 Cr at 1.96 Å, 4 La at 2.41–3.12 Å
Volume 584.6 Å³ per formula unit, formation energy −16098 kJ/mol

### CaMg14Cr
Space group P-6m2 (No. 187), 16 atoms in the conventional cell
Cell: a = 6.454 Å, c = 10.303 Å
Ca ×1 at 0.6667 0.3333 0.0000; neighbours 12 Mg at 3.23–3.28 Å
Mg ×3 at 0.6767 0.8384 0.0000; neighbours 10 Mg at 3.13–3.32 Å, 2 Ca at 3.23 Å
Mg ×3 at 0.6616 0.8308 0.5000; neighbours 10 Mg at 3.08–3.28 Å, 2 Cr at 3.23 Å
Mg ×6 at 0.8324 0.1676 0.2633; neighbours 1 Cr at 3.06 Å, 10 Mg at 3.08–3.28 Å, 1 Ca at 3.28 Å
Mg ×2 at 0.3333 0.6667 0.2422; neighbours 12 Mg at 3.15–3.23 Å
Cr ×1 at 0.6667 0.3333 0.5000; neighbours 12 Mg at 3.06–3.23 Å
Volume 371.7 Å³ per formula unit, formation energy 125 kJ/mol
Same arrangement of atoms: Mg14LaW, Mg14VCd, Mg14MnSn, Mg14AlSb

### NaCaMgCrSi4O12
Space group C2 (No. 5), 40 atoms in the conventional cell
Cell: a = 9.615 Å, b = 8.773 Å, c = 5.246 Å, β = 106.57 °
Na ×2 at 0.0000 0.7014 0.5000; neighbours 8 O at 2.36–2.77 Å
Ca ×2 at 0.0000 0.3035 0.0000; neighbours 8 O at 2.34–2.67 Å
Mg ×2 at 0.0000 0.0903 0.5000; neighbours 6 O at 2.01–2.08 Å
Cr ×2 at 0.0000 0.9067 0.0000; neighbours 6 O at 1.97–2.05 Å
Si ×4 at 0.7881 0.4075 0.4772; neighbours 4 O at 1.58–1.67 Å
Si ×4 at 0.2095 0.5928 0.0151; neighbours 4 O at 1.59–1.66 Å
O ×4 at 0.6138 0.4171 0.3779; neighbours 1 Si at 1.61 Å, 1 Cr at 1.97 Å, 1 Mg at 2.08 Å, 1 Na at 2.36 Å
O ×4 at 0.3848 0.5822 0.0985; neighbours 1 Si at 1.62 Å, 1 Cr at 2.05 Å, 1 Mg at 2.08 Å, 1 Ca at 2.36 Å
O ×4 at 0.8557 0.4826 0.2487; neighbours 2 Si at 1.65 Å, 1 Na at 2.51 Å, 1 Ca at 2.67 Å
O ×4 at 0.1511 0.5129 0.2487; neighbours 2 Si at 1.64–1.67 Å, 1 Ca at 2.47 Å, 1 Na at 2.77 Å
O ×4 at 0.8611 0.2469 0.5652; neighbours 1 Si at 1.58 Å, 1 Mg at 2.01 Å, 1 Ca at 2.34 Å
O ×4 at 0.1398 0.7571 0.9406; neighbours 1 Si at 1.59 Å, 1 Cr at 1.97 Å, 1 Na at 2.37 Å
Volume 212.0 Å³ per formula unit, formation energy −5999 kJ/mol

### NaCaMgCrSi4O12
Space group C2 (No. 5), 120 atoms in the conventional cell
Cell: a = 9.616 Å, b = 8.775 Å, c = 15.718 Å, β = 106.41 °
Na ×4 at 0.5026 0.2011 0.3330; neighbours 8 O at 2.33–2.79 Å
Na ×2 at 0.0000 0.3026 0.5000; neighbours 8 O at 2.35–2.76 Å
Ca ×4 at 0.9957 0.3021 0.8340; neighbours 8 O at 2.31–2.69 Å
Ca ×2 at 0.5000 0.1973 0.0000; neighbours 8 O at 2.32–2.68 Å
Mg ×4 at 0.4971 0.4040 0.8306; neighbours 6 O at 2.00–2.12 Å
Mg ×2 at 0.5000 0.5884 0.0000; neighbours 6 O at 2.04–2.07 Å
Cr ×4 at 0.0031 0.0916 0.3359; neighbours 6 O at 1.97–2.03 Å
Cr ×2 at 0.5000 0.4077 0.5000; neighbours 6 O at 1.94–2.05 Å
Si ×4 at 0.2103 0.5935 0.8374; neighbours 4 O at 1.57–1.68 Å
Si ×4 at 0.7842 0.5916 0.8257; neighbours 4 O at 1.58–1.67 Å
Si ×4 at 0.7143 0.9060 0.0057; neighbours 4 O at 1.58–1.68 Å
Si ×4 at 0.7120 0.9098 0.3420; neighbours 4 O at 1.60–1.65 Å
Si ×4 at 0.7938 0.4071 0.3287; neighbours 4 O at 1.60–1.65 Å
Si ×4 at 0.7068 0.0935 0.5069; neighbours 4 O at 1.59–1.65 Å
O ×4 at 0.1446 0.4754 0.7518; neighbours 2 Si at 1.65–1.67 Å, 1 Na at 2.58 Å, 1 Ca at 2.66 Å
O ×4 at 0.6421 0.2553 0.8094; neighbours 1 Si at 1.57 Å, 1 Mg at 2.00 Å, 1 Na at 2.33 Å
O ×4 at 0.8837 0.0850 0.8680; neighbours 1 Si at 1.60 Å, 2 Mg at 2.06–2.10 Å, 1 Ca at 2.32 Å
O ×4 at 0.6093 0.5878 0.7919; neighbours 1 Si at 1.61 Å, 1 Cr at 1.99 Å, 1 Mg at 2.12 Å, 1 Ca at 2.36 Å
O ×4 at 0.8581 0.7508 0.8546; neighbours 1 Si at 1.58 Å, 1 Mg at 2.01 Å, 1 Ca at 2.35 Å
O ×4 at 0.1468 0.5187 0.9172; neighbours 2 Si at 1.68 Å, 2 Ca at 2.52–2.68 Å
O ×4 at 0.8483 0.4833 0.9159; neighbours 2 Si at 1.66 Å, 2 Ca at 2.51–2.69 Å
O ×4 at 0.1383 0.2471 0.9756; neighbours 1 Si at 1.58 Å, 1 Mg at 2.04 Å, 1 Ca at 2.31 Å
O ×4 at 0.8867 0.9111 0.0366; neighbours 1 Si at 1.59 Å, 2 Mg at 2.07 Å, 1 Ca at 2.32 Å
O ×4 at 0.6522 0.0071 0.2488; neighbours 2 Si at 1.64 Å, 1 Ca at 2.43 Å, 1 Na at 2.79 Å
O ×4 at 0.6380 0.7466 0.3156; neighbours 1 Si at 1.60 Å, 1 Cr at 1.97 Å, 1 Ca at 2.39 Å
O ×4 at 0.8882 0.9215 0.3725; neighbours 1 Si at 1.63 Å, 2 Cr at 1.99–2.03 Å, 1 Na at 2.39 Å
O ×4 at 0.6193 0.4236 0.3013; neighbours 1 Si at 1.62 Å, 1 Cr at 2.02 Å, 1 Mg at 2.07 Å, 1 Na at 2.37 Å
O ×4 at 0.8630 0.2418 0.3548; neighbours 1 Si at 1.60 Å, 1 Cr at 1.97 Å, 1 Na at 2.35 Å
O ×4 at 0.6485 0.9918 0.4158; neighbours 2 Si at 1.62–1.65 Å, 2 Na at 2.45–2.76 Å
O ×4 at 0.8570 0.5153 0.4175; neighbours 2 Si at 1.63–1.65 Å, 2 Na at 2.46–2.73 Å
O ×4 at 0.6406 0.2598 0.4835; neighbours 1 Si at 1.59 Å, 1 Cr at 1.94 Å, 1 Na at 2.42 Å
O ×4 at 0.8840 0.0794 0.5370; neighbours 1 Si at 1.64 Å, 2 Cr at 1.99–2.05 Å, 1 Na at 2.40 Å
Volume 212.0 Å³ per formula unit, formation energy −5992 kJ/mol

### NaCaMgCrSi4O12
Space group C2 (No. 5), 120 atoms in the conventional cell
Cell: a = 11.387 Å, b = 8.857 Å, c = 14.659 Å, β = 103.93 °
Na ×4 at 0.3431 0.5418 0.3358; neighbours 6 O at 2.34–2.52 Å
Na ×2 at 0.0000 0.4569 0.5000; neighbours 6 O at 2.37–2.50 Å
Ca ×4 at 0.3241 0.4703 0.8324; neighbours 6 O at 2.27–2.57 Å
Ca ×2 at 0.0000 0.5257 0.0000; neighbours 6 O at 2.26–2.54 Å
Mg ×4 at 0.8263 0.3572 0.8307; neighbours 6 O at 2.00–2.40 Å
Mg ×2 at 0.0000 0.1502 0.0000; neighbours 6 O at 1.98–2.28 Å
Cr ×4 at 0.8380 0.6743 0.3341; neighbours 6 O at 1.96–2.03 Å
Cr ×2 at 0.0000 0.8296 0.5000; neighbours 6 O at 1.98–2.04 Å
Si ×4 at 0.0491 0.2749 0.8224; neighbours 4 O at 1.60–1.68 Å
Si ×4 at 0.1089 0.7867 0.8464; neighbours 4 O at 1.57–1.69 Å
Si ×4 at 0.7204 0.7179 0.9895; neighbours 4 O at 1.60–1.69 Å
Si ×4 at 0.0567 0.7117 0.3191; neighbours 4 O at 1.60–1.68 Å
Si ×4 at 0.1177 0.2181 0.3464; neighbours 4 O at 1.63–1.67 Å
Si ×4 at 0.7197 0.2848 0.4855; neighbours 4 O at 1.61–1.67 Å
O ×4 at 0.9620 0.7630 0.7937; neighbours 2 Si at 1.68 Å, 1 Ca at 2.57 Å
O ×4 at 0.6625 0.4432 0.8256; neighbours 1 Si at 1.57 Å, 1 Mg at 2.00 Å, 1 Na at 2.51 Å
O ×4 at 0.9682 0.1528 0.8610; neighbours 1 Si at 1.61 Å, 2 Mg at 1.98–2.40 Å, 1 Ca at 2.27 Å
O ×4 at 0.1894 0.6651 0.8032; neighbours 1 Si at 1.64 Å, 1 Cr at 1.96 Å, 1 Mg at 2.28 Å, 1 Ca at 2.28 Å
O ×4 at 0.9953 0.4347 0.8442; neighbours 1 Si at 1.60 Å, 1 Mg at 2.01 Å, 1 Ca at 2.41 Å
O ×4 at 0.1972 0.2611 0.8743; neighbours 2 Si at 1.68 Å, 1 Ca at 2.52 Å
O ×4 at 0.1314 0.7351 0.9600; neighbours 2 Si at 1.68 Å, 1 Ca at 2.54 Å
O ×4 at 0.3315 0.5596 0.9859; neighbours 1 Si at 1.60 Å, 1 Mg at 2.04 Å, 1 Ca at 2.37 Å
O ×4 at 0.1395 0.3395 0.0289; neighbours 1 Si at 1.61 Å, 2 Mg at 2.01–2.28 Å, 1 Ca at 2.26 Å
O ×4 at 0.9744 0.2351 0.2925; neighbours 2 Si at 1.64–1.68 Å, 1 Na at 2.46 Å
O ×4 at 0.6832 0.5628 0.3245; neighbours 1 Si at 1.63 Å, 1 Cr at 2.00 Å, 1 Ca at 2.42 Å
O ×4 at 0.9710 0.8313 0.3605; neighbours 1 Si at 1.65 Å, 2 Cr at 1.99–2.02 Å, 1 Na at 2.34 Å
O ×4 at 0.2069 0.3352 0.3099; neighbours 1 Si at 1.63 Å, 1 Mg at 2.01 Å, 1 Cr at 2.03 Å, 1 Na at 2.37 Å
O ×4 at 0.9905 0.5600 0.3393; neighbours 1 Si at 1.60 Å, 1 Cr at 2.00 Å, 1 Na at 2.50 Å
O ×4 at 0.1997 0.7340 0.3733; neighbours 2 Si at 1.64–1.67 Å, 1 Na at 2.51 Å
O ×4 at 0.1378 0.2623 0.4597; neighbours 2 Si at 1.64–1.67 Å, 1 Na at 2.50 Å
O ×4 at 0.3473 0.4385 0.4970; neighbours 1 Si at 1.61 Å, 1 Cr at 1.98 Å, 1 Na at 2.52 Å
O ×4 at 0.1320 0.6679 0.5266; neighbours 1 Si at 1.65 Å, 2 Cr at 1.99–2.04 Å, 1 Na at 2.37 Å
Volume 239.2 Å³ per formula unit, formation energy −5534 kJ/mol